## Crystal structures (calculated, machine-learned potential, ±0.03 eV/atom)

NaInMo6Se6
Space group P-6 (No. 174), 14 atoms in the conventional cell
Cell: a = 8.684 Å, c = 4.484 Å
Na ×1 at 0.0000 0.0000 0.0000; neighbours 9 Se at 3.25–3.37 Å
In ×1 at 0.6667 0.3333 0.5000; neighbours 9 Se at 3.27–3.41 Å
Mo ×3 at 0.5257 0.7054 0.0000; neighbours 4 Se at 2.60–2.69 Å, 6 Mo at 2.65–2.72 Å
Mo ×3 at 0.1406 0.6266 0.5000; neighbours 4 Se at 2.61–2.69 Å, 6 Mo at 2.65–2.72 Å
Se ×3 at 0.6360 0.0449 0.0000; neighbours 4 Mo at 2.60–2.69 Å, 2 In at 3.27 Å, 1 Na at 3.37 Å
Se ×3 at 0.0332 0.2857 0.5000; neighbours 4 Mo at 2.61–2.69 Å, 2 Na at 3.25 Å, 1 In at 3.41 Å
Volume 292.8 Å³ per formula unit, formation energy -0.599 eV/atom

In5Mo18O28
Space group P2_1/c (No. 14), 102 atoms in the conventional cell
Cell: a = 13.220 Å, b = 9.487 Å, c = 9.846 Å, β = 100.92 °
In ×4 at 0.6005 0.4530 0.9348; neighbours 5 O at 2.13–2.97 Å, 1 In at 2.65 Å
In ×4 at 0.7977 0.5092 0.9402; neighbours 4 O at 2.22–2.49 Å, 2 In at 2.63–2.65 Å
In ×2 at 0.0000 0.5000 0.0000; neighbours 4 O at 2.48 Å, 2 In at 2.63 Å
Mo ×4 at 0.5711 0.3883 0.3048; neighbours 5 O at 1.93–2.23 Å, 4 Mo at 2.74–2.77 Å
Mo ×4 at 0.5741 0.6273 0.4678; neighbours 5 O at 1.90–2.17 Å, 4 Mo at 2.63–2.82 Å
Mo ×4 at 0.6757 0.3781 0.5732; neighbours 5 O at 2.04–2.18 Å, 5 Mo at 2.66–2.82 Å
Mo ×4 at 0.6752 0.6324 0.2623; neighbours 5 O at 2.06–2.10 Å, 5 Mo at 2.63–2.81 Å
Mo ×4 at 0.7819 0.3864 0.3535; neighbours 4 O at 1.99–2.10 Å, 7 Mo at 2.72–2.81 Å
Mo ×4 at 0.7850 0.6154 0.5354; neighbours 4 O at 1.99–2.08 Å, 7 Mo at 2.70–2.81 Å
Mo ×4 at 0.8802 0.3703 0.6220; neighbours 5 O at 2.04–2.10 Å, 5 Mo at 2.66–2.83 Å
Mo ×4 at 0.8813 0.6308 0.3174; neighbours 5 O at 2.05–2.09 Å, 5 Mo at 2.67–2.84 Å
Mo ×4 at 0.9984 0.3911 0.4122; neighbours 4 O at 2.04–2.08 Å, 7 Mo at 2.69–2.84 Å
O ×4 at 0.0005 0.4729 0.7492; neighbours 3 Mo at 2.05–2.07 Å, 1 In at 2.48 Å
O ×4 at 0.9988 0.2515 0.5702; neighbours 3 Mo at 2.04–2.08 Å, 1 In at 2.48 Å
O ×4 at 0.7807 0.4936 0.7066; neighbours 3 Mo at 2.04 Å, 1 In at 2.27 Å
O ×4 at 0.7788 0.5111 0.1825; neighbours 3 Mo at 2.05 Å, 1 In at 2.45 Å
O ×4 at 0.5599 0.5120 0.1377; neighbours 2 Mo at 2.00–2.10 Å, 2 In at 2.13–2.24 Å
O ×4 at 0.8909 0.7330 0.6537; neighbours 3 Mo at 1.99–2.09 Å
O ×4 at 0.5482 0.4948 0.6306; neighbours 4 Mo at 2.07–2.18 Å, 1 In at 2.97 Å
O ×4 at 0.7783 0.7645 0.3831; neighbours 3 Mo at 2.05 Å, 1 In at 2.22 Å
O ×4 at 0.5546 0.7527 0.3111; neighbours 3 Mo at 1.93–2.23 Å
O ×4 at 0.8875 0.2673 0.2904; neighbours 3 Mo at 1.99–2.10 Å
O ×4 at 0.5525 0.2636 0.4652; neighbours 3 Mo at 2.03–2.17 Å, 1 In at 2.19 Å
O ×4 at 0.6697 0.7362 0.5948; neighbours 3 Mo at 1.90–2.08 Å
O ×4 at 0.6653 0.2624 0.2375; neighbours 3 Mo at 1.93–2.12 Å
O ×4 at 0.7749 0.2412 0.5048; neighbours 3 Mo at 2.04 Å, 2 In at 2.49–2.93 Å
Volume 606.3 Å³ per formula unit, formation energy -1.724 eV/atom

RbInMo2O8
Space group P-3m1 (No. 164), 12 atoms in the conventional cell
Cell: a = 5.829 Å, c = 7.467 Å
Rb ×1 at 0.0000 0.0000 0.5000; neighbours 12 O at 2.96–3.37 Å
In ×1 at 0.0000 0.0000 0.0000; neighbours 6 O at 2.12 Å
Mo ×2 at 0.6667 0.3333 0.7527; neighbours 4 O at 1.72–1.78 Å
O ×6 at 0.3325 0.1663 0.8269; neighbours 1 Mo at 1.78 Å, 1 In at 2.12 Å, 1 Rb at 2.96 Å
O ×2 at 0.3333 0.6667 0.4774; neighbours 1 Mo at 1.72 Å, 3 Rb at 3.37 Å
Volume 219.7 Å³ per formula unit, formation energy -2.056 eV/atom
Same arrangement of atoms: RbFeMo2O8, CsTmW2O8, RbLuW2O8, KFeMo2O8

---

RbInMo2O8
Space group Pnma (No. 62), 48 atoms in the conventional cell
Cell: a = 14.888 Å, b = 5.857 Å, c = 8.819 Å
Rb ×4 at 0.8741 0.7500 0.4581; neighbours 11 O at 2.80–3.33 Å
In ×4 at 0.8919 0.2500 0.8035; neighbours 6 O at 2.12–2.14 Å
Mo ×4 at 0.7160 0.2500 0.5015; neighbours 4 O at 1.71–1.79 Å
Mo ×4 at 0.9622 0.2500 0.2124; neighbours 4 O at 1.71–1.80 Å
O ×4 at 0.8632 0.7500 0.1412; neighbours 1 Mo at 1.71 Å, 1 Rb at 2.80 Å
O ×8 at 0.8012 0.0026 0.8923; neighbours 1 Mo at 1.78 Å, 1 In at 2.13 Å, 1 Rb at 3.04 Å
O ×4 at 0.8236 0.2500 0.5924; neighbours 1 Mo at 1.79 Å, 1 In at 2.12 Å, 2 Rb at 3.25 Å
O ×4 at 0.8547 0.2500 0.2819; neighbours 1 Mo at 1.71 Å, 2 Rb at 3.33 Å
O ×4 at 0.9630 0.2500 0.0129; neighbours 1 Mo at 1.76 Å, 1 In at 2.13 Å
O ×8 at 0.9792 0.5068 0.7126; neighbours 1 Mo at 1.80 Å, 1 In at 2.14 Å, 2 Rb at 3.05–3.09 Å
Volume 192.3 Å³ per formula unit, formation energy -2.071 eV/atom

---

Rb5InMo4O16
Space group P2/c (No. 13), 52 atoms in the conventional cell
Cell: a = 11.319 Å, b = 7.938 Å, c = 11.002 Å, β = 113.78 °
Rb ×4 at 0.8966 0.6562 0.8452; neighbours 8 O at 2.73–3.25 Å
Rb ×4 at 0.4089 0.1322 0.3560; neighbours 10 O at 2.76–3.47 Å
Rb ×2 at 0.5000 0.3891 0.7500; neighbours 12 O at 2.87–3.68 Å
In ×2 at 0.0000 0.0847 0.7500; neighbours 6 O at 2.12–2.18 Å
Mo ×4 at 0.7172 0.3409 0.5576; neighbours 4 O at 1.74–1.83 Å
Mo ×4 at 0.8026 0.1472 0.9424; neighbours 4 O at 1.73–1.80 Å
O ×4 at 0.8863 0.1127 0.1187; neighbours 1 Mo at 1.80 Å, 1 In at 2.17 Å, 3 Rb at 2.96–3.47 Å
O ×4 at 0.8872 0.2770 0.6212; neighbours 1 Mo at 1.83 Å, 1 In at 2.12 Å, 1 Rb at 3.13 Å
O ×4 at 0.6415 0.0910 0.8938; neighbours 1 Mo at 1.74 Å, 4 Rb at 2.94–3.12 Å
O ×4 at 0.6967 0.5456 0.6057; neighbours 1 Mo at 1.75 Å, 4 Rb at 2.83–3.68 Å
O ×4 at 0.8735 0.0278 0.8502; neighbours 1 Mo at 1.80 Å, 1 In at 2.18 Å, 2 Rb at 2.96–3.34 Å
O ×4 at 0.8181 0.3592 0.9141; neighbours 1 Mo at 1.73 Å, 3 Rb at 2.73–3.32 Å
O ×4 at 0.6502 0.6761 0.8837; neighbours 1 Mo at 1.76 Å, 4 Rb at 2.87–3.03 Å
O ×4 at 0.6294 0.2059 0.6144; neighbours 1 Mo at 1.74 Å, 3 Rb at 2.76–2.99 Å
Volume 452.3 Å³ per formula unit, formation energy -2.167 eV/atom

---

In2MoTe2O10
Space group P2_1/c (No. 14), 60 atoms in the conventional cell
Cell: a = 11.954 Å, b = 5.339 Å, c = 16.852 Å, β = 131.37 °
In ×4 at 0.5310 0.2968 0.1858; neighbours 8 O at 2.12–2.93 Å
In ×4 at 0.6828 0.7590 0.1253; neighbours 6 O at 2.10–2.33 Å
Te ×4 at 0.1132 0.7652 0.7386; neighbours 3 O at 1.89–1.97 Å
Te ×4 at 0.6836 0.3091 0.4633; neighbours 4 O at 1.92–2.38 Å
Mo ×4 at 0.8245 0.7318 0.8890; neighbours 4 O at 1.72–1.84 Å
O ×4 at 0.7506 0.9338 0.7759; neighbours 1 Mo at 1.83 Å, 2 In at 2.33–2.45 Å
O ×4 at 0.7033 0.0780 0.2158; neighbours 1 Te at 1.97 Å, 2 In at 2.12–2.19 Å
O ×4 at 0.1042 0.4445 0.2987; neighbours 1 Te at 1.89 Å, 1 In at 2.19 Å
O ×4 at 0.3973 0.4032 0.5208; neighbours 1 Te at 1.93 Å, 2 In at 2.11–2.36 Å
O ×4 at 0.9725 0.5789 0.9146; neighbours 1 Mo at 1.73 Å
O ×4 at 0.6852 0.5290 0.8718; neighbours 1 Mo at 1.84 Å, 2 In at 2.27–2.93 Å, 1 Te at 2.38 Å
O ×4 at 0.5151 0.3910 0.9154; neighbours 1 Te at 1.92 Å, 2 In at 2.14–2.18 Å
O ×4 at 0.7759 0.4164 0.1330; neighbours 1 Te at 1.89 Å, 1 In at 2.10 Å
O ×4 at 0.8904 0.9154 0.9965; neighbours 1 Mo at 1.72 Å
O ×4 at 0.4188 0.5452 0.6747; neighbours 1 Te at 1.94 Å, 2 In at 2.18–2.20 Å
Volume 201.8 Å³ per formula unit, formation energy -1.650 eV/atom

---

TlInMo2O8
Space group Pnma (No. 62), 48 atoms in the conventional cell
Cell: a = 14.688 Å, b = 5.879 Å, c = 8.698 Å
Tl ×4 at 0.3728 0.2500 0.4515; neighbours 7 O at 2.66–3.12 Å
In ×4 at 0.3957 0.7500 0.7973; neighbours 6 O at 2.12–2.15 Å
Mo ×4 at 0.0416 0.2500 0.7119; neighbours 4 O at 1.71–1.80 Å
Mo ×4 at 0.7166 0.7500 0.0030; neighbours 4 O at 1.71–1.79 Å
O ×8 at 0.6953 0.0022 0.1111; neighbours 1 Mo at 1.78 Å, 1 In at 2.13 Å, 1 Tl at 3.04 Å
O ×4 at 0.1723 0.2500 0.0826; neighbours 1 Mo at 1.79 Å, 1 In at 2.12 Å
O ×4 at 0.6409 0.7500 0.8534; neighbours 1 Mo at 1.71 Å, 1 Tl at 2.66 Å
O ×4 at 0.9678 0.7500 0.4896; neighbours 1 Mo at 1.76 Å, 1 In at 2.13 Å
O ×8 at 0.0144 0.5055 0.2071; neighbours 1 Mo at 1.80 Å, 1 In at 2.15 Å, 2 Tl at 2.91–3.12 Å
O ×4 at 0.8464 0.7500 0.2324; neighbours 1 Mo at 1.71 Å
Volume 187.7 Å³ per formula unit, formation energy -1.861 eV/atom

---

InMoS2
Space group P6_3/mmc (No. 194), 8 atoms in the conventional cell
Cell: a = 3.173 Å, c = 17.798 Å
In ×2 at 0.0000 0.0000 0.0000; neighbours 6 S at 3.41 Å
Mo ×2 at 0.0000 0.0000 0.7500; neighbours 6 S at 2.41 Å
S ×4 at 0.6667 0.3333 0.8383; neighbours 3 Mo at 2.41 Å, 3 In at 3.41 Å
Volume 77.6 Å³ per formula unit, formation energy -0.647 eV/atom